Crystal structures (computed, machine-learned potential, ±1.5 kcal/mol per atom)

NaLi7Fe8Si16O48
Space group P1 (No. 1), 80 atoms in the conventional cell
Cell: a = 5.256 Å, b = 12.669 Å, c = 12.685 Å, α = 86.23 °, β = 80.83 °, γ = 80.79 °
Na: neighbours 7 O at 2.27–2.67 Å
Li: neighbours 5 O at 2.01–2.44 Å
Fe: neighbours 6 O at 1.90–2.15 Å
Si: neighbours 4 O at 1.59–1.64 Å
O: neighbours 1 to 2 Si at 1.59–1.64 Å, 0 to 2 Fe at 1.90–2.15 Å, 0 to 1 Li at 2.01–2.44 Å, 0 to 1 Na at 2.27–2.67 Å
Volume 822.4 Å³ per formula unit, formation energy -5023 kcal/mol

Pr8B7Cl7
Space group P-1 (No. 2), 44 atoms in the conventional cell
Cell: a = 7.699 Å, b = 8.957 Å, c = 14.076 Å, α = 91.49 °, β = 97.91 °, γ = 115.45 °
Pr ×2 at 0.9579 0.8433 0.1985
Pr ×2 at 0.4855 0.8436 0.1990
Pr ×2 at 0.7827 0.2757 0.5803
Pr ×2 at 0.7257 0.7359 0.4291
Pr ×2 at 0.2380 0.5817 0.7419
Pr ×2 at 0.6030 0.7229 0.9666
Pr ×2 at 0.0965 0.7083 0.9701
Pr ×2 at 0.2868 0.4187 0.2581
B ×2 at 0.2549 0.4629 0.9325
B ×2 at 0.6739 0.4628 0.9325
B ×2 at 0.8259 0.4254 0.8730
B ×2 at 0.1250 0.6320 0.2346
B ×2 at 0.3614 0.3520 0.7436
B ×2 at 0.5734 0.5795 0.1339
B ×2 at 0.0355 0.4255 0.8731
Cl ×2 at 0.3639 0.1210 0.2129
Cl ×2 at 0.8722 0.1379 0.2107
Cl ×2 at 0.0954 0.9842 0.3975
Cl ×2 at 0.9681 0.6386 0.5720
Cl ×1 at 0.0000 0.0000 0.0000
Cl ×2 at 0.4549 0.6343 0.5694
Cl ×2 at 0.4120 0.0160 0.6019
Cl ×1 at 0.5000 0.0000 0.0000
Volume 432.1 Å³ per formula unit, formation energy -729 kcal/mol

ThPtSn
Space group F-43m (No. 216), 12 atoms in the conventional cell
Cell: a = 6.727 Å
Th ×4 at 0.7500 0.2500 0.2500
Sn ×4 at 0.7500 0.7500 0.2500
Pt ×4 at 0.0000 0.0000 0.0000
Volume 76.1 Å³ per formula unit, formation energy -78 kcal/mol
Same arrangement of atoms: YHgB, SmNiBi, YNiBi, HfNiSi

Mg4SiGe
Space group R-3m (No. 166), 18 atoms in the conventional cell
Cell: a = 4.483 Å, c = 21.961 Å
Mg ×6 at 0.3333 0.6667 0.0413
Mg ×6 at 0.6667 0.3333 0.2087
Si ×3 at 0.0000 0.0000 0.0000
Ge ×3 at 0.3333 0.6667 0.1667
Volume 127.4 Å³ per formula unit, formation energy -37 kcal/mol
Same arrangement of atoms: Rh4AsP

Er2RhSi3
Space group P6_3/mmc (No. 194), 24 atoms in the conventional cell
Cell: a = 8.091 Å, c = 7.720 Å
Er ×6 at 0.4907 0.5093 0.7500
Er ×2 at 0.0000 0.0000 0.2500
Si ×12 at 0.8331 0.6662 0.9975
Rh ×4 at 0.6667 0.3333 0.5326
Volume 109.4 Å³ per formula unit, formation energy -133 kcal/mol
Same arrangement of atoms: Tb2RhSi3, Dy2RhSi3, Ho2RhSi3, Y2RhSi3

Eu2TlIn
Space group Fm-3m (No. 225), 16 atoms in the conventional cell
Cell: a = 7.902 Å
Eu ×8 at 0.2500 0.7500 0.7500
Tl ×4 at 0.5000 0.5000 0.0000
In ×4 at 0.5000 0.5000 0.5000
Volume 123.3 Å³ per formula unit, formation energy -51 kcal/mol
Same arrangement of atoms: MgTm2Cd, Sm2HgIn, LiHo2Ir, NaEu2Sn

MgPm2Se4
Space group P-1 (No. 2), 28 atoms in the conventional cell
Cell: a = 7.387 Å, b = 10.447 Å, c = 10.964 Å, α = 63.48 °, β = 82.75 °, γ = 75.69 °
Pm ×2 at 0.1835 0.3427 0.2772
Pm ×2 at 0.7717 0.9256 0.9434
Pm ×2 at 0.2597 0.9141 0.6482
Pm ×2 at 0.1821 0.3428 0.6688
Mg ×2 at 0.3088 0.7661 0.3901
Mg ×2 at 0.7179 0.4859 0.0799
Se ×2 at 0.9910 0.6320 0.0543
Se ×2 at 0.9027 0.9461 0.1716
Se ×2 at 0.4054 0.1763 0.5185
Se ×2 at 0.2131 0.6329 0.6573
Se ×2 at 0.2114 0.5458 0.3813
Se ×2 at 0.1515 0.0415 0.3474
Se ×2 at 0.5076 0.1983 0.8414
Se ×2 at 0.4997 0.7009 0.8844
Volume 183.4 Å³ per formula unit, formation energy -306 kcal/mol

Na2Fe2C4SO16
Space group P1 (No. 1), 50 atoms in the conventional cell
Cell: a = 9.376 Å, b = 9.411 Å, c = 9.565 Å, α = 61.24 °, β = 61.56 °, γ = 62.54 °
Na ×1 at 0.9919 0.5302 0.5379
Na ×1 at 0.5694 0.0786 0.8119
Na ×1 at 0.7114 0.3137 0.2721
Na ×1 at 0.1884 0.6906 0.7194
Fe ×1 at 0.1311 0.1113 0.6289
Fe ×1 at 0.6214 0.1236 0.1310
Fe ×1 at 0.1285 0.1199 0.1252
Fe ×1 at 0.1213 0.6240 0.1323
C ×1 at 0.3420 0.3388 0.3365
C ×1 at 0.3276 0.9800 0.3427
C ×1 at 0.3330 0.3406 0.9941
C ×1 at 0.9907 0.3233 0.3433
C ×1 at 0.2617 0.9161 0.9147
C ×1 at 0.9093 0.9102 0.2669
C ×1 at 0.9224 0.2610 0.9113
C ×1 at 0.9013 0.9097 0.9254
S ×1 at 0.7775 0.7516 0.7455
S ×1 at 0.4969 0.4845 0.5266
O ×1 at 0.2266 0.2998 0.4788
O ×1 at 0.3087 0.4841 0.2261
O ×1 at 0.4643 0.9927 0.2247
O ×1 at 0.1997 0.9879 0.3136
O ×1 at 0.9485 0.2700 0.7647
O ×1 at 0.4772 0.3163 0.9917
O ×1 at 0.7581 0.0264 0.9467
O ×1 at 0.2138 0.4792 0.9890
O ×1 at 0.3110 0.2105 0.9950
O ×1 at 0.6718 0.7735 0.9067
O ×1 at 0.2578 0.9391 0.0433
O ×1 at 0.4821 0.5454 0.6458
O ×1 at 0.9902 0.2030 0.4804
O ×1 at 0.9801 0.4718 0.3214
O ×1 at 0.9510 0.6437 0.7360
O ×1 at 0.7710 0.9191 0.6056
O ×1 at 0.5813 0.3033 0.5594
O ×1 at 0.3287 0.5388 0.5061
O ×1 at 0.2605 0.7717 0.9424
O ×1 at 0.2720 0.0331 0.7737
O ×1 at 0.7024 0.6919 0.6824
O ×1 at 0.9940 0.3027 0.2141
O ×1 at 0.5785 0.5797 0.3451
O ×1 at 0.9383 0.0448 0.2463
O ×1 at 0.0233 0.7674 0.2822
O ×1 at 0.4918 0.2320 0.3084
O ×1 at 0.7628 0.9358 0.2738
O ×1 at 0.3012 0.9547 0.4951
O ×1 at 0.0518 0.2512 0.9383
O ×1 at 0.7791 0.2676 0.0262
O ×1 at 0.9302 0.7700 0.0427
O ×1 at 0.0165 0.9351 0.7786
Volume 310.2 Å³ per formula unit, formation energy -835 kcal/mol